# Relaxed crystal structures (computed, from a machine-learned potential, ±0.04 eV per atom)

### CuTb2Te2S2O14
Space group P-1 (No. 2), 21 atoms in the conventional cell
Cell: a = 5.158 Å, b = 7.827 Å, c = 8.106 Å, α = 62.34 °, β = 74.01 °, γ = 85.15 °
Tb ×2 at 0.9329 0.7499 0.9807; neighbours 8 O at 2.28–2.51 Å
Cu ×1 at 0.0000 0.0000 0.5000; neighbours 6 O at 1.94–2.29 Å
Te ×2 at 0.4926 0.7293 0.6525; neighbours 3 O at 1.88–1.91 Å
S ×2 at 0.2561 0.7456 0.2539; neighbours 4 O at 1.45–1.50 Å
O ×2 at 0.1509 0.5832 0.2423; neighbours 1 S at 1.48 Å, 1 Tb at 2.44 Å
O ×2 at 0.1368 0.7445 0.4390; neighbours 1 S at 1.45 Å, 1 Cu at 2.29 Å
O ×2 at 0.5508 0.7401 0.2192; neighbours 1 S at 1.47 Å, 1 Tb at 2.33 Å
O ×2 at 0.1785 0.9200 0.0951; neighbours 1 S at 1.50 Å, 2 Tb at 2.42–2.51 Å
O ×2 at 0.2567 0.5597 0.8877; neighbours 1 Te at 1.88 Å, 2 Tb at 2.32–2.35 Å
O ×2 at 0.7294 0.8124 0.7428; neighbours 1 Te at 1.88 Å, 1 Cu at 2.03 Å, 1 Tb at 2.28 Å
O ×2 at 0.2544 0.9283 0.6565; neighbours 1 Te at 1.91 Å, 1 Cu at 1.94 Å, 1 Tb at 2.49 Å
Volume 278.3 Å³ per formula unit, formation energy -43.58 eV per formula unit

### CuTm2Te2S2O14
Space group P-1 (No. 2), 21 atoms in the conventional cell
Cell: a = 5.121 Å, b = 7.766 Å, c = 8.024 Å, α = 62.44 °, β = 73.90 °, γ = 84.99 °
Tm ×2 at 0.9325 0.7493 0.9805; neighbours 8 O at 2.23–2.50 Å
Cu ×1 at 0.0000 0.0000 0.5000; neighbours 6 O at 1.94–2.27 Å
Te ×2 at 0.4926 0.7266 0.6556; neighbours 3 O at 1.87–1.91 Å
S ×2 at 0.2566 0.7471 0.2511; neighbours 4 O at 1.45–1.49 Å
O ×2 at 0.1468 0.5849 0.2392; neighbours 1 S at 1.48 Å, 1 Tm at 2.39 Å
O ×2 at 0.1392 0.7448 0.4390; neighbours 1 S at 1.45 Å, 1 Cu at 2.27 Å
O ×2 at 0.5534 0.7384 0.2156; neighbours 1 S at 1.47 Å, 1 Tm at 2.28 Å
O ×2 at 0.1782 0.9231 0.0921; neighbours 1 S at 1.49 Å, 2 Tm at 2.39–2.50 Å
O ×2 at 0.2516 0.5578 0.8912; neighbours 1 Te at 1.87 Å, 2 Tm at 2.29–2.30 Å
O ×2 at 0.7294 0.8114 0.7471; neighbours 1 Te at 1.88 Å, 1 Cu at 2.03 Å, 1 Tm at 2.23 Å
O ×2 at 0.2526 0.9274 0.6603; neighbours 1 Te at 1.91 Å, 1 Cu at 1.94 Å, 1 Tm at 2.44 Å
Volume 271.5 Å³ per formula unit, formation energy -43.72 eV per formula unit

### Cu3U4S2O34
Space group P1 (No. 1), 43 atoms in the conventional cell
Cell: a = 8.819 Å, b = 8.852 Å, c = 8.902 Å, α = 75.45 °, β = 74.24 °, γ = 69.02 °
U ×1 at 0.4707 0.3279 0.4120; neighbours 7 O at 1.78–2.49 Å
U ×1 at 0.5284 0.6735 0.5873; neighbours 7 O at 1.78–2.49 Å
U ×1 at 0.4565 0.6902 0.0737; neighbours 7 O at 1.78–2.48 Å
U ×1 at 0.5429 0.3112 0.9255; neighbours 7 O at 1.78–2.48 Å
Cu ×1 at 0.0030 0.9972 0.5042; neighbours 4 O at 1.90–1.93 Å
Cu ×1 at 0.0143 0.1481 0.9380; neighbours 5 O at 1.81–2.24 Å
Cu ×1 at 0.9832 0.8512 0.0620; neighbours 5 O at 1.81–2.25 Å
S ×1 at 0.5043 0.0093 0.7480; neighbours 4 O at 1.47 Å
S ×1 at 0.4961 0.9916 0.2512; neighbours 4 O at 1.47 Å
O ×1 at 0.0833 0.1434 0.5664; neighbours 1 O at 1.26 Å, 1 Cu at 1.93 Å
O ×1 at 0.9198 0.8581 0.4358; neighbours 1 O at 1.26 Å, 1 Cu at 1.92 Å
O ×1 at 0.4921 0.5951 0.3526; neighbours 3 U at 2.36–2.49 Å
O ×1 at 0.5067 0.4063 0.6469; neighbours 3 U at 2.36–2.49 Å
O ×1 at 0.0398 0.9644 0.8676; neighbours 2 Cu at 1.81 Å
O ×1 at 0.9569 0.0352 0.1324; neighbours 2 Cu at 1.81 Å
O ×1 at 0.0603 0.2312 0.2449; neighbours 1 O at 1.21 Å
O ×1 at 0.9416 0.7636 0.7564; neighbours 1 O at 1.21 Å
O ×1 at 0.5030 0.4137 0.1459; neighbours 3 U at 2.26–2.28 Å
O ×1 at 0.4958 0.5879 0.8531; neighbours 3 U at 2.26–2.28 Å
O ×1 at 0.2575 0.4476 0.4501; neighbours 1 U at 1.78 Å
O ×1 at 0.7413 0.5527 0.5496; neighbours 1 U at 1.78 Å
O ×1 at 0.0825 0.3498 0.2674; neighbours 1 O at 1.21 Å
O ×1 at 0.9160 0.6476 0.7320; neighbours 1 O at 1.21 Å
O ×1 at 0.6860 0.2115 0.3950; neighbours 1 U at 1.79 Å
O ×1 at 0.3130 0.7909 0.6037; neighbours 1 U at 1.79 Å
O ×1 at 0.0756 0.8003 0.4178; neighbours 1 O at 1.26 Å, 1 Cu at 1.91 Å
O ×1 at 0.9276 0.1979 0.5835; neighbours 1 O at 1.26 Å, 1 Cu at 1.90 Å
O ×1 at 0.0825 0.3212 0.7921; neighbours 1 O at 1.26 Å, 1 Cu at 1.91 Å
O ×1 at 0.9186 0.6765 0.2089; neighbours 1 O at 1.26 Å, 1 Cu at 1.91 Å
O ×1 at 0.2358 0.7203 0.1204; neighbours 1 U at 1.81 Å, 1 Cu at 2.25 Å
O ×1 at 0.7634 0.2820 0.8791; neighbours 1 U at 1.81 Å, 1 Cu at 2.24 Å
O ×1 at 0.3991 0.1408 0.6478; neighbours 1 S at 1.47 Å, 1 U at 2.41 Å
O ×1 at 0.6014 0.8598 0.3512; neighbours 1 S at 1.47 Å, 1 U at 2.42 Å
O ×1 at 0.0297 0.3576 0.9289; neighbours 1 O at 1.26 Å, 1 Cu at 1.89 Å
O ×1 at 0.9704 0.6408 0.0718; neighbours 1 O at 1.26 Å, 1 Cu at 1.89 Å
O ×1 at 0.6699 0.6751 0.0369; neighbours 1 U at 1.78 Å
O ×1 at 0.3297 0.3256 0.9624; neighbours 1 U at 1.78 Å
O ×1 at 0.6154 0.0732 0.7927; neighbours 1 S at 1.47 Å, 1 U at 2.47 Å
O ×1 at 0.3851 0.9278 0.2063; neighbours 1 S at 1.47 Å, 1 U at 2.47 Å
O ×1 at 0.6066 0.8728 0.6612; neighbours 1 S at 1.48 Å, 1 U at 2.39 Å
O ×1 at 0.3937 0.1278 0.3381; neighbours 1 S at 1.48 Å, 1 U at 2.39 Å
O ×1 at 0.3949 0.9470 0.8885; neighbours 1 S at 1.48 Å, 1 U at 2.43 Å
O ×1 at 0.6056 0.0541 0.1107; neighbours 1 S at 1.48 Å, 1 U at 2.43 Å
Volume 615.3 Å³ per formula unit, formation energy -59.73 eV per formula unit

### CuU2S2O22
Space group P-1 (No. 2), 27 atoms in the conventional cell
Cell: a = 6.834 Å, b = 7.156 Å, c = 8.914 Å, α = 109.87 °, β = 103.95 °, γ = 94.76 °
U ×2 at 0.1467 0.2520 0.2354; neighbours 7 O at 1.76–2.37 Å
Cu ×1 at 0.0000 0.0000 0.5000; neighbours 6 O at 1.95–2.46 Å
S ×2 at 0.7038 0.2740 0.3815; neighbours 4 O at 1.46 Å
O ×2 at 0.1518 0.4072 0.1191; neighbours 1 U at 1.76 Å
O ×2 at 0.1369 0.1057 0.3675; neighbours 1 U at 1.83 Å, 1 Cu at 1.97 Å
O ×2 at 0.1011 0.9822 0.9886; neighbours 1 O at 1.47 Å, 2 U at 2.30 Å
O ×2 at 0.4961 0.2242 0.2676; neighbours 1 S at 1.46 Å, 1 U at 2.37 Å
O ×2 at 0.7144 0.4404 0.5362; neighbours 1 S at 1.46 Å, 1 U at 2.36 Å
O ×2 at 0.8480 0.3400 0.3020; neighbours 1 S at 1.48 Å, 1 U at 2.34 Å
O ×2 at 0.7525 0.0929 0.4150; neighbours 1 S at 1.47 Å, 1 Cu at 1.95 Å
O ×2 at 0.6035 0.6502 0.2770; neighbours 1 O at 1.26 Å
O ×2 at 0.8908 0.7155 0.2299; neighbours 1 O at 1.27 Å, 1 Cu at 2.46 Å
O ×2 at 0.6999 0.6446 0.1724; neighbours 2 O at 1.26 Å
O ×2 at 0.2866 0.7572 0.1100
Volume 391.3 Å³ per formula unit, formation energy -31.48 eV per formula unit

### CuSb2O4
Space group P4_2/mbc (No. 135), 28 atoms in the conventional cell
Cell: a = 8.701 Å, c = 5.794 Å
Cu ×4 at 0.5000 0.0000 0.2500; neighbours 6 O at 1.97–2.38 Å
Sb ×8 at 0.8131 0.1533 0.5000; neighbours 3 O at 1.94–1.97 Å
O ×8 at 0.6233 0.0918 0.0000; neighbours 1 Sb at 1.94 Å, 2 Cu at 1.97 Å
O ×8 at 0.3062 0.1938 0.2500; neighbours 2 Sb at 1.97 Å, 1 Cu at 2.38 Å
Volume 109.7 Å³ per formula unit, formation energy -9.06 eV per formula unit
Same arrangement of atoms: MgSb2O4, FeAs2O4, NiAs2O4, CoAs2O4

### CuSb2O6
Space group P2_1/c (No. 14), 18 atoms in the conventional cell
Cell: a = 4.624 Å, b = 4.625 Å, c = 10.243 Å, β = 115.24 °
Cu ×2 at 0.5000 0.0000 0.0000; neighbours 6 O at 1.98–2.16 Å
Sb ×4 at 0.8314 0.0127 0.3325; neighbours 6 O at 1.94–2.00 Å
O ×4 at 0.8090 0.6917 0.9985; neighbours 2 Sb at 1.99 Å, 1 Cu at 2.02 Å
O ×4 at 0.1236 0.7189 0.3228; neighbours 2 Sb at 1.94 Å, 1 Cu at 2.16 Å
O ×4 at 0.5242 0.1845 0.8300; neighbours 1 Cu at 1.98 Å, 2 Sb at 1.99 Å
Volume 99.1 Å³ per formula unit, formation energy -13.22 eV per formula unit